## Crystal structures (computed, ±3 kJ/mol per atom)

### Na42Mg20Ta4Si15S21O144
Space group P1 (No. 1), 246 atoms in the conventional cell
Cell: a = 8.910 Å, b = 15.484 Å, c = 21.509 Å, α = 91.32 °, β = 91.06 °, γ = 90.03 °
Na: neighbours 5 to 8 O at 2.22–3.05 Å
Mg: neighbours 5 to 6 O at 1.90–2.54 Å
Ta: neighbours 6 O at 1.81–2.22 Å
Si: neighbours 4 O at 1.58–1.74 Å
S: neighbours 4 O at 1.44–1.54 Å
O: neighbours 0 to 1 Si at 1.58–1.74 Å, 0 to 2 Mg at 1.90–2.54 Å, 0 to 4 Na at 2.22–3.05 Å, 0 to 1 S at 1.44–1.54 Å, 0 to 1 Ta at 1.81–2.22 Å
Volume 2966.4 Å³ per formula unit, formation energy −57825 kJ/mol

### Na9Mg5TaSi3S6O36
Space group Cc (No. 9), 240 atoms in the conventional cell
Cell: a = 15.225 Å, b = 8.874 Å, c = 21.930 Å, β = 90.38 °
Na ×4; neighbours 6 O at 2.29–2.75 Å
Na ×4; neighbours 7 O at 2.35–2.93 Å
Na ×4; neighbours 6 O at 2.28–2.77 Å
Na ×4; neighbours 7 O at 2.27–2.82 Å
Na ×4; neighbours 7 O at 2.30–2.96 Å
Na ×4; neighbours 8 O at 2.28–3.02 Å
Na ×4; neighbours 6 O at 2.24–2.67 Å
Na ×4; neighbours 6 O at 2.39–2.77 Å
Na ×4; neighbours 6 O at 2.30–2.79 Å
Mg ×4; neighbours 5 O at 1.94–2.26 Å
Mg ×4; neighbours 6 O at 1.90–2.38 Å
Mg ×4; neighbours 6 O at 1.97–2.16 Å
Mg ×4; neighbours 6 O at 2.01–2.17 Å
Mg ×4; neighbours 6 O at 1.93–2.18 Å
Ta ×4; neighbours 6 O at 1.85–2.13 Å
Si ×4; neighbours 4 O at 1.59–1.68 Å
Si ×4; neighbours 4 O at 1.59–1.73 Å
Si ×4; neighbours 4 O at 1.59–1.71 Å
S ×4; neighbours 4 O at 1.43–1.51 Å
S ×4; neighbours 4 O at 1.45–1.48 Å
S ×4; neighbours 4 O at 1.46–1.49 Å
S ×4; neighbours 4 O at 1.46–1.49 Å
S ×4; neighbours 4 O at 1.44–1.49 Å
S ×4; neighbours 4 O at 1.45–1.52 Å
O ×4; neighbours 1 Si at 1.59 Å, 1 Mg at 1.94 Å, 2 Na at 2.28–2.93 Å
O ×4; neighbours 1 Si at 1.59 Å, 1 Mg at 1.97 Å, 1 Na at 2.30 Å
O ×4; neighbours 1 S at 1.43 Å, 1 Mg at 2.08 Å
O ×4; neighbours 1 Si at 1.60 Å, 1 Mg at 1.90 Å, 1 Na at 2.28 Å
O ×4; neighbours 1 S at 1.47 Å, 1 Mg at 2.15 Å, 2 Na at 2.56–2.59 Å
O ×4; neighbours 1 Si at 1.62 Å, 1 Mg at 2.00 Å, 2 Na at 2.29 Å
O ×4; neighbours 1 S at 1.48 Å, 1 Mg at 2.03 Å, 2 Na at 2.35–2.59 Å
O ×4; neighbours 1 S at 1.47 Å, 1 Mg at 2.06 Å, 1 Na at 2.33 Å
O ×4; neighbours 1 S at 1.49 Å, 1 Mg at 2.16 Å, 2 Na at 2.42–2.50 Å
O ×4; neighbours 1 S at 1.45 Å, 1 Mg at 2.08 Å
O ×4; neighbours 1 S at 1.47 Å, 1 Mg at 2.10 Å, 1 Na at 2.60 Å
O ×4; neighbours 1 S at 1.46 Å, 1 Mg at 2.07 Å, 1 Na at 2.49 Å
O ×4; neighbours 1 S at 1.44 Å, 1 Mg at 2.04 Å
O ×4; neighbours 1 Si at 1.59 Å, 1 Mg at 1.93 Å, 1 Na at 2.27 Å
O ×4; neighbours 1 S at 1.45 Å, 1 Mg at 2.02 Å, 1 Na at 2.68 Å
O ×4; neighbours 1 S at 1.49 Å, 1 Ta at 2.13 Å, 1 Na at 3.02 Å
O ×4; neighbours 1 S at 1.52 Å, 1 Ta at 2.03 Å
O ×4; neighbours 1 Si at 1.71 Å, 1 Ta at 1.85 Å, 1 Na at 2.96 Å
O ×4; neighbours 1 S at 1.47 Å, 1 Mg at 2.26 Å, 3 Na at 2.43–2.67 Å
O ×4; neighbours 1 S at 1.45 Å, 2 Na at 2.33 Å
O ×4; neighbours 1 Si at 1.60 Å, 1 Mg at 1.99 Å, 2 Na at 2.24–2.35 Å
O ×4; neighbours 1 S at 1.47 Å, 1 Mg at 2.21 Å, 2 Na at 2.39–2.54 Å
O ×4; neighbours 1 S at 1.49 Å, 3 Na at 2.35–2.79 Å, 1 Mg at 2.38 Å
O ×4; neighbours 1 S at 1.48 Å, 1 Mg at 2.11 Å, 2 Na at 2.33–2.66 Å
O ×4; neighbours 1 Si at 1.61 Å, 1 Mg at 1.97 Å, 3 Na at 2.35–2.39 Å
O ×4; neighbours 1 S at 1.46 Å, 1 Mg at 2.15 Å, 3 Na at 2.53–2.77 Å
O ×4; neighbours 1 Si at 1.61 Å, 1 Mg at 2.01 Å, 3 Na at 2.38–2.61 Å
O ×4; neighbours 1 S at 1.47 Å, 1 Mg at 2.14 Å, 2 Na at 2.42–2.56 Å
O ×4; neighbours 1 Si at 1.63 Å, 1 Mg at 2.01 Å, 3 Na at 2.33–2.46 Å
O ×4; neighbours 1 S at 1.46 Å, 1 Mg at 2.17 Å, 2 Na at 2.50–2.53 Å
O ×4; neighbours 1 S at 1.48 Å, 1 Mg at 2.13 Å, 2 Na at 2.37–2.40 Å
O ×4; neighbours 1 S at 1.46 Å, 1 Mg at 2.11 Å, 1 Na at 2.82 Å
O ×4; neighbours 1 S at 1.47 Å, 1 Mg at 2.18 Å, 1 Na at 2.30 Å
O ×4; neighbours 1 Si at 1.68 Å, 1 Ta at 1.92 Å, 2 Na at 2.39–2.47 Å
O ×4; neighbours 1 Si at 1.73 Å, 1 Ta at 1.87 Å, 2 Na at 2.39–2.75 Å
O ×4; neighbours 1 S at 1.51 Å, 1 Ta at 2.06 Å, 2 Na at 2.48–2.86 Å
Volume 740.7 Å³ per formula unit, formation energy −13805 kJ/mol

### Na18Mg4Ta20Si27S9O144
Space group P1 (No. 1), 222 atoms in the conventional cell
Cell: a = 8.792 Å, b = 15.248 Å, c = 22.148 Å, α = 89.71 °, β = 89.93 °, γ = 89.90 °
Na: neighbours 6 to 8 O at 2.23–3.04 Å
Mg: neighbours 6 O at 1.95–2.30 Å
Ta: neighbours 6 O at 1.82–2.30 Å
Si: neighbours 4 O at 1.56–1.70 Å
S: neighbours 4 O at 1.42–1.51 Å
O: neighbours 0 to 1 Si at 1.56–1.70 Å, 0 to 1 Ta at 1.82–2.30 Å, 0 to 1 S at 1.42–1.51 Å, 0 to 3 Na at 2.23–3.04 Å, 0 to 1 Mg at 1.95–2.30 Å
Volume 2969.0 Å³ per formula unit, formation energy −59185 kJ/mol